# Isostructural Rb2UA5, A = Cl, Br and I, Pnma (No. 62) (calculated, from a machine-learned potential, ±0.04 eV per atom)

compound,a (Å),b (Å),c (Å),volume per formula unit (Å³),A–U distance (Å),formation energy from the elements (eV per formula unit)
Rb2UCl5,12.977,8.909,8.074,233.4,2.77,-18.63
Rb2UBr5,13.529,9.324,8.484,267.6,2.93,-15.63
Rb2UI5,14.379,9.987,9.094,326.5,3.15,-12.21


# Isostructural Rb3RF6, R = As, Sb and Bi, Fm-3m (No. 225) (±0.7 kcal/mol per atom)

compound,a (Å),volume per formula unit (Å³),R–F distance (Å),formation energy (kcal/mol)
Rb3AsF6,9.253,198.1,2.03,−597
Rb3SbF6,9.542,217.2,2.17,−615
Rb3BiF6,9.664,225.7,2.23,−613


# Isostructural Rb3Q, Q = Nd, Sm, Ho and Tm, Fm-3m (No. 225) (±5 kJ/mol per atom)

| compound | a (Å) | energy of formation (kJ/mol) |
| --- | --- | --- |
| Rb3Nd | 10.630 | 201 |
| Rb3Sm | 10.618 | 89 |
| Rb3Ho | 10.477 | 202 |
| Rb3Tm | 10.479 | 130 |


# Isostructural Rb3EF6, E = Pr, Nd, Sm, Eu, Gd, Tb, Dy, Ho, Er and Tm, I4/mmm (No. 139) (±0.7 kcal/mol per atom)

compound  a (Å)  c (Å)  formation energy from the elements (kcal/mol)
Rb3PrF6   7.201  9.671  -775
Rb3NdF6   7.173  9.649  -778
Rb3SmF6   7.113  9.614  -781
Rb3EuF6   7.102  9.597  -761
Rb3GdF6   7.071  9.582  -784
Rb3TbF6   7.034  9.573  -787
Rb3DyF6   6.996  9.561  -791
Rb3HoF6   6.975  9.541  -793
Rb3ErF6   6.955  9.527  -796
Rb3TmF6   6.921  9.518  -797